Crystal structures (computed, ±3 kJ/mol per atom)

### Cs2Ni3Se4
Space group Fmmm (No. 69), 36 atoms in the conventional cell
Cell: a = 6.176 Å, b = 10.516 Å, c = 14.383 Å
Cs ×8 at 0.0000 0.0000 0.3387
Ni ×8 at 0.2500 0.2500 0.0000
Ni ×4 at 0.0000 0.0000 0.0000
Se ×16 at 0.5000 0.3323 0.1057
Volume 233.5 Å³ per formula unit, formation energy −719 kJ/mol

### Al2Te3
Space group Cc (No. 9), 20 atoms in the conventional cell
Cell: a = 12.567 Å, b = 7.225 Å, c = 7.939 Å, β = 120.56 °
Al ×4 at 0.5825 0.5953 0.5029
Al ×4 at 0.7428 0.0660 0.4950
Te ×4 at 0.7208 0.5805 0.8886
Te ×4 at 0.8806 0.1060 0.8814
Te ×4 at 0.5317 0.0828 0.8572
Volume 155.2 Å³ per formula unit, formation energy −272 kJ/mol

* * *

Crystal structure (±0.03 eV per atom)

### MgAl2O4
Space group P3m1 (No. 156), 84 atoms in the conventional cell
Cell: a = 5.691 Å, c = 27.921 Å
Mg ×1 at 0.6667 0.3333 0.9770; neighbours 4 O at 1.90–1.98 Å
Mg ×1 at 0.0000 0.0000 0.9990; neighbours 6 O at 1.97–2.07 Å
Mg ×1 at 0.0000 0.0000 0.8097; neighbours 4 O at 1.90–1.96 Å
Mg ×1 at 0.3333 0.6667 0.8313; neighbours 6 O at 1.99–2.07 Å
Mg ×1 at 0.3333 0.6667 0.6451; neighbours 4 O at 1.90–1.93 Å
Mg ×1 at 0.6667 0.3333 0.4797; neighbours 4 O at 1.92–1.94 Å
Mg ×1 at 0.0000 0.0000 0.6894; neighbours 4 O at 1.94–1.97 Å
Mg ×1 at 0.0000 0.0000 0.3129; neighbours 4 O at 1.92 Å
Mg ×1 at 0.3333 0.6667 0.5212; neighbours 4 O at 1.93 Å
Mg ×1 at 0.3333 0.6667 0.1460; neighbours 4 O at 1.93 Å
Mg ×1 at 0.6667 0.3333 0.3546; neighbours 4 O at 1.93–1.95 Å
Mg ×1 at 0.0000 0.0000 0.1871; neighbours 4 O at 1.93–1.98 Å
Al ×3 at 0.1622 0.3244 0.9165; neighbours 6 O at 1.86–2.01 Å
Al ×3 at 0.4973 0.9945 0.7495; neighbours 6 O at 1.86–2.04 Å
Al ×1 at 0.6667 0.3333 0.8563; neighbours 4 O at 1.81 Å
Al ×1 at 0.6667 0.3333 0.6670; neighbours 6 O at 1.89–1.92 Å
Al ×3 at 0.8333 0.6666 0.5838; neighbours 6 O at 1.90–1.92 Å
Al ×1 at 0.0000 0.0000 0.5005; neighbours 6 O at 1.90–1.92 Å
Al ×3 at 0.1665 0.3331 0.4170; neighbours 6 O at 1.90 Å
Al ×3 at 0.0006 0.5003 0.2504; neighbours 6 O at 1.90–1.92 Å
Al ×1 at 0.3333 0.6667 0.3338; neighbours 6 O at 1.90–1.92 Å
Al ×3 at 0.3382 0.1691 0.0837; neighbours 6 O at 1.90–1.95 Å
Al ×1 at 0.6667 0.3333 0.1676; neighbours 6 O at 1.90 Å
Al ×1 at 0.3333 0.6667 0.0214; neighbours 4 O at 1.81–1.83 Å
O ×3 at 0.8473 0.1527 0.9534; neighbours 2 Al at 1.86 Å, 2 Mg at 1.90–1.97 Å
O ×1 at 0.0000 0.0000 0.8799; neighbours 3 Al at 1.90 Å, 1 Mg at 1.96 Å
O ×3 at 0.1795 0.8205 0.7853; neighbours 2 Al at 1.86 Å, 2 Mg at 1.90–1.99 Å
O ×3 at 0.0135 0.5068 0.8792; neighbours 3 Al at 1.82–1.94 Å, 1 Mg at 2.07 Å
O ×1 at 0.3333 0.6667 0.9559; neighbours 4 Al at 1.83–2.01 Å
O ×1 at 0.3333 0.6667 0.7132; neighbours 1 Mg at 1.90 Å, 3 Al at 1.91 Å
O ×3 at 0.5181 0.4819 0.6225; neighbours 3 Al at 1.90–1.92 Å, 1 Mg at 1.93 Å
O ×3 at 0.3747 0.1873 0.7109; neighbours 3 Al at 1.89 Å, 1 Mg at 1.94 Å
O ×1 at 0.6667 0.3333 0.7914; neighbours 4 Al at 1.81–2.04 Å
O ×1 at 0.6667 0.3333 0.5484; neighbours 3 Al at 1.92 Å, 1 Mg at 1.92 Å
O ×3 at 0.8512 0.1488 0.4560; neighbours 3 Al at 1.90–1.92 Å, 1 Mg at 1.94 Å
O ×3 at 0.7031 0.8516 0.5439; neighbours 3 Al at 1.90–1.92 Å, 1 Mg at 1.93 Å
O ×1 at 0.0000 0.0000 0.6189; neighbours 3 Al at 1.91 Å, 1 Mg at 1.97 Å
O ×1 at 0.0000 0.0000 0.3818; neighbours 3 Al at 1.91 Å, 1 Mg at 1.92 Å
O ×3 at 0.1846 0.8154 0.2894; neighbours 3 Al at 1.90–1.92 Å, 1 Mg at 1.94 Å
O ×3 at 0.0363 0.5181 0.3772; neighbours 3 Al at 1.90–1.92 Å, 1 Mg at 1.93 Å
O ×1 at 0.3333 0.6667 0.2151; neighbours 3 Al at 1.91 Å, 1 Mg at 1.93 Å
O ×1 at 0.3333 0.6667 0.4516; neighbours 3 Al at 1.91 Å, 1 Mg at 1.94 Å
O ×3 at 0.5189 0.4811 0.1234; neighbours 3 Al at 1.90 Å, 1 Mg at 1.94 Å
O ×3 at 0.3687 0.1843 0.2106; neighbours 3 Al at 1.90–1.92 Å, 1 Mg at 1.93 Å
O ×1 at 0.6667 0.3333 0.2849; neighbours 3 Al at 1.91 Å, 1 Mg at 1.95 Å
O ×1 at 0.6667 0.3333 0.0481; neighbours 3 Al at 1.90 Å, 1 Mg at 1.98 Å
O ×3 at 0.6730 0.8365 0.0457; neighbours 3 Al at 1.81–1.95 Å, 1 Mg at 2.07 Å
O ×1 at 0.0000 0.0000 0.1162; neighbours 3 Al at 1.90 Å, 1 Mg at 1.98 Å
Volume 65.3 Å³ per formula unit, formation energy -23.90 eV per formula unit